# Relaxed crystal structures (calculated, machine-learned potential, ±0.03 eV/atom)

### NdI3O10
Space group P2_1 (No. 4), 28 atoms in the conventional cell
Cell: a = 7.419 Å, b = 6.583 Å, c = 9.791 Å, β = 109.13 °
Nd ×2 at 0.2513 0.0075 0.6903; neighbours 8 O at 2.36–2.52 Å
I ×2 at 0.0244 0.4853 0.7313; neighbours 3 O at 1.79–1.83 Å
I ×2 at 0.6669 0.0265 0.5416; neighbours 3 O at 1.80 Å
I ×2 at 0.3768 0.1487 0.0951; neighbours 3 O at 1.79–1.81 Å
O ×2 at 0.1964 0.3688 0.6579; neighbours 1 I at 1.83 Å, 1 Nd at 2.42 Å
O ×2 at 0.1567 0.7154 0.7899; neighbours 1 I at 1.79 Å, 1 Nd at 2.36 Å
O ×2 at 0.8537 0.5659 0.5633; neighbours 1 I at 1.80 Å, 1 Nd at 2.38 Å
O ×2 at 0.5405 0.1421 0.6511; neighbours 1 I at 1.81 Å, 1 Nd at 2.47 Å
O ×2 at 0.9072 0.1001 0.6439; neighbours 1 I at 1.80 Å, 1 Nd at 2.52 Å
O ×2 at 0.6065 0.2190 0.4014; neighbours 1 I at 1.81 Å, 1 Nd at 2.48 Å
O ×2 at 0.4825 0.3975 0.1031; neighbours 1 I at 1.81 Å, 1 Nd at 2.43 Å
O ×2 at 0.2052 0.1986 0.1829; neighbours 1 I at 1.79 Å
O ×2 at 0.2266 0.1605 0.9084; neighbours 1 I at 1.80 Å, 1 Nd at 2.42 Å
O ×2 at 0.1816 0.6985 0.0568
Volume 225.9 Å³ per formula unit, formation energy −0.832 eV/atom

### NdI3O9
Space group P2_1/c (No. 14), 52 atoms in the conventional cell
Cell: a = 8.795 Å, b = 5.875 Å, c = 16.643 Å, β = 114.65 °
Nd ×4 at 0.3612 0.2330 0.9008; neighbours 9 O at 2.38–2.78 Å
I ×4 at 0.4293 0.1856 0.6504; neighbours 3 O at 1.81 Å
I ×4 at 0.1410 0.6393 0.4771; neighbours 4 O at 1.81–2.34 Å, 1 I at 3.31 Å
I ×4 at 0.9166 0.0927 0.3005; neighbours 3 O at 1.81–1.83 Å
O ×4 at 0.8336 0.4065 0.8832; neighbours 1 I at 1.81 Å
O ×4 at 0.0949 0.4706 0.3786; neighbours 1 I at 1.81 Å, 1 Nd at 2.52 Å
O ×4 at 0.1408 0.0880 0.0527; neighbours 2 I at 1.83–2.34 Å
O ×4 at 0.1584 0.3146 0.2449; neighbours 1 I at 1.81 Å, 1 Nd at 2.48 Å
O ×4 at 0.5929 0.9153 0.4573; neighbours 1 I at 1.82 Å, 2 Nd at 2.47–2.78 Å
O ×4 at 0.4058 0.8928 0.8294; neighbours 1 I at 1.81 Å, 1 Nd at 2.44 Å
O ×4 at 0.8692 0.0004 0.6329; neighbours 1 I at 1.83 Å, 1 Nd at 2.44 Å
O ×4 at 0.5625 0.5537 0.2054; neighbours 1 I at 1.81 Å, 1 Nd at 2.48 Å
O ×4 at 0.3658 0.5951 0.5079; neighbours 1 I at 1.84 Å, 2 Nd at 2.38–2.61 Å
Volume 195.4 Å³ per formula unit, formation energy −1.103 eV/atom

### Pb3Nd3I13O40
Space group R3c (No. 161), 354 atoms in the conventional cell
Cell: a = 21.871 Å, c = 13.625 Å
Nd ×18 at 0.1724 0.7037 0.2281; neighbours 9 O at 2.39–2.69 Å
Pb ×18 at 0.2278 0.6525 0.9537; neighbours 7 O at 2.29–2.97 Å
I ×18 at 0.1737 0.8844 0.2424; neighbours 3 O at 1.79–1.82 Å
I ×18 at 0.0306 0.6621 0.0194; neighbours 3 O at 1.81 Å
I ×6 at 0.3333 0.6667 0.7398; neighbours 3 O at 1.81 Å
I ×18 at 0.2203 0.8132 0.9857; neighbours 3 O at 1.81–1.83 Å
I ×18 at 0.1405 0.5207 0.1568; neighbours 3 O at 1.80–1.82 Å
O ×18 at 0.4194 0.5014 0.9581; neighbours 1 I at 1.79 Å, 1 Pb at 2.76 Å
O ×18 at 0.2599 0.5962 0.8059; neighbours 1 I at 1.81 Å, 2 Pb at 2.63–2.97 Å, 1 Nd at 2.69 Å
O ×18 at 0.1821 0.6150 0.1313; neighbours 1 I at 1.82 Å, 1 Nd at 2.44 Å, 1 Pb at 2.59 Å
O ×6 at 0.3333 0.6667 0.0080; neighbours 3 Pb at 2.29 Å
O ×18 at 0.0547 0.6593 0.1456; neighbours 1 I at 1.81 Å, 1 Nd at 2.52 Å
O ×18 at 0.2170 0.5211 0.2055; neighbours 1 I at 1.80 Å, 1 Nd at 2.53 Å
O ×18 at 0.1918 0.7312 0.0534; neighbours 1 I at 1.83 Å, 1 Nd at 2.44 Å, 1 Pb at 2.60 Å
O ×18 at 0.1356 0.7970 0.9420; neighbours 1 I at 1.81 Å
O ×18 at 0.6177 0.9090 0.3524; neighbours 1 I at 1.82 Å, 1 Nd at 2.50 Å
O ×18 at 0.2445 0.7768 0.8830; neighbours 1 I at 1.81 Å, 1 Nd at 2.39 Å, 1 Pb at 2.73 Å
O ×18 at 0.1513 0.9202 0.1368; neighbours 1 I at 1.82 Å, 1 Nd at 2.45 Å
O ×18 at 0.9873 0.7136 0.0310; neighbours 1 I at 1.81 Å
O ×18 at 0.1458 0.4974 0.0308; neighbours 1 I at 1.81 Å
O ×18 at 0.1785 0.8137 0.1805; neighbours 1 I at 1.81 Å, 1 Nd at 2.43 Å
Volume 940.7 Å³ per formula unit, formation energy −0.949 eV/atom
Same arrangement of atoms: Pb3La3I13O40

### NdV2IO9
Space group Pbcm (No. 57), 52 atoms in the conventional cell
Cell: a = 6.970 Å, b = 14.383 Å, c = 7.203 Å
Nd ×4 at 0.3528 0.0470 0.7500; neighbours 9 O at 2.36–2.64 Å
V ×4 at 0.9617 0.7500 0.5000; neighbours 5 O at 1.66–1.93 Å
V ×4 at 0.3184 0.7722 0.7500; neighbours 5 O at 1.64–2.02 Å
I ×4 at 0.7986 0.9455 0.7500; neighbours 3 O at 1.78–1.82 Å
O ×8 at 0.6740 0.0113 0.5703; neighbours 1 I at 1.82 Å, 2 Nd at 2.46–2.64 Å
O ×4 at 0.0268 0.0014 0.7500; neighbours 1 I at 1.78 Å, 1 Nd at 2.36 Å
O ×8 at 0.8258 0.8419 0.4538; neighbours 1 V at 1.66 Å, 1 Nd at 2.50 Å
O ×4 at 0.0292 0.7183 0.2500; neighbours 3 V at 1.92–2.02 Å
O ×4 at 0.2384 0.7500 0.5000; neighbours 3 V at 1.91–1.93 Å
O ×4 at 0.4899 0.6941 0.7500; neighbours 1 V at 1.64 Å, 1 Nd at 2.38 Å
O ×4 at 0.4194 0.8764 0.7500; neighbours 1 V at 1.66 Å, 1 Nd at 2.50 Å
Volume 180.5 Å³ per formula unit, formation energy −2.184 eV/atom

* * *

# Mixtures of solids and their lowest-energy products at 0 K

NdI3 + TcI4: no products of lower energy found
ZrI4 + Co: no products of lower energy found
NdF3 + PrF3: no products of lower energy found
AuCl3 + FeCl3: no products of lower energy found

* * *

NdI3 + TbI3: no products of lower energy found
CdF2 + XeF6: no products of lower energy found
MoF6 + 6 Tl ⟶ Mo + 6 TlF   -79 ± 6 kcal/mol

* * *

3 NdI3 + Y → 3 NdI2 + YI3
Formation energies (kcal/mol): NdI3 -141.9; Y 0.0; NdI2 -104.6; YI3 -150.9.
ΔE = 3×(-104.6) + 1×(-150.9) − 3×(-141.9) − 1×(0.0) ≈ -39 ± 6 kcal/mol

RbI + Cr: no products of lower energy found

FeBr2 + PrBr3: no products of lower energy found